# Crystal structures (calculated, machine-learned potential, ±0.05 eV per atom)

LiSr2YbUO6
Space group R3m (No. 160), 33 atoms in the conventional cell
Cell: a = 5.967 Å, c = 16.869 Å
Sr ×3 at 0.6667 0.3333 0.0263; neighbours 9 O at 2.45–3.23 Å
Sr ×3 at 0.0000 0.0000 0.2183; neighbours 9 O at 2.60–3.06 Å
Li ×3 at 0.6667 0.3333 0.2006; neighbours 3 O at 1.96 Å
Yb ×3 at 0.3333 0.6667 0.1673; neighbours 6 O at 2.14–2.31 Å
U ×3 at 0.0000 0.0000 0.0165; neighbours 6 O at 2.16–2.31 Å
O ×9 at 0.9968 0.4984 0.2574; neighbours 1 Li at 1.96 Å, 1 Yb at 2.31 Å, 1 U at 2.31 Å, 3 Sr at 2.45–3.06 Å
O ×9 at 0.6814 0.8407 0.0990; neighbours 1 Yb at 2.14 Å, 1 U at 2.16 Å, 3 Sr at 2.60–3.23 Å
Volume 173.4 Å³ per formula unit, formation energy -33.26 eV per formula unit

Sm2Rh3Ge
Space group R-3m (No. 166), 18 atoms in the conventional cell
Cell: a = 5.566 Å, c = 11.848 Å
Sm ×6 at 0.6667 0.3333 0.2051; neighbours 9 Rh at 2.91–3.17 Å, 4 Sm at 3.04–3.34 Å, 3 Ge at 3.25 Å
Ge ×3 at 0.6667 0.3333 0.8333; neighbours 6 Rh at 2.55 Å, 6 Sm at 3.25 Å
Rh ×9 at 0.8333 0.1667 0.6667; neighbours 2 Ge at 2.55 Å, 4 Rh at 2.78 Å, 6 Sm at 2.91–3.17 Å
Volume 106.0 Å³ per formula unit, formation energy -5.40 eV per formula unit